## Crystal structures of NiLa5Fe4O15 (computed, from a machine-learned potential, ±4 kcal/mol)

a) C2/m, 294.7 Å³ per formula unit, energy above the lowest 0.0 kcal/mol
   La: 12 O at 2.36–3.25 Å
   Fe: 6 O at 1.95–2.01 Å
   Ni: 6 O at 1.97–1.99 Å
   O: 1 to 2 Fe at 1.95–2.01 Å, 4 La at 2.36–3.25 Å, 0 to 1 Ni at 1.97–1.99 Å

b) C2/m, 294.7 Å³ per formula unit, energy above the lowest 0.4 kcal/mol
   La: 12 O at 2.38–3.17 Å
   Fe: 6 O at 1.95–2.02 Å
   Ni: 6 O at 1.97 Å
   O: 1 to 2 Fe at 1.95–2.02 Å, 0 to 1 Ni at 1.97 Å, 4 La at 2.38–3.17 Å

## Crystal structures of Ni3La4O10 (±7 meV/atom)

A) C2/m, 204.4 Å³ per formula unit, energy above the lowest 0 meV/atom
   La: 9 to 12 O at 2.37–3.06 Å
   Ni: 6 O at 1.88–2.19 Å
   O: 1 to 2 Ni at 1.88–2.19 Å, 4 to 5 La at 2.37–3.06 Å
B) I4/mmm, 202.2 Å³ per formula unit, energy above the lowest 8 meV/atom
   La: 9 to 12 O at 2.39–2.76 Å
   Ni: 6 O at 1.89–2.13 Å
   O: 1 to 2 Ni at 1.89–2.13 Å, 4 to 5 La at 2.39–2.76 Å

## Crystal structures of Ni4La8O17

A) C2, 374.0 Å³ per formula unit, energy above the lowest 0 meV/atom
   La: 9 to 10 O at 2.31–3.23 Å
   Ni: 6 O at 1.87–2.18 Å
   O: 0 to 2 Ni at 1.87–2.18 Å, 4 to 5 La at 2.31–3.23 Å
B) P1, 373.7 Å³ per formula unit, energy above the lowest 2 meV/atom
   La: 9 to 10 O at 2.31–3.23 Å
   Ni: 6 O at 1.88–2.18 Å
   O: 0 to 2 Ni at 1.88–2.18 Å, 4 to 5 La at 2.31–3.23 Å

## Crystal structures of Mg6LaNi

A) Amm2, 185.3 Å³ per formula unit, relative energy 13 meV/atom; a = 4.716 Å, b = 6.145 Å, c = 12.791 Å
   La (0.000, 0.500, 0.212): 2 Ni at 3.15 Å, 14 Mg at 3.16–4.05 Å, 2 La at 4.72 Å
   Mg (0.500, 0.749, 0.056): 1 Ni at 2.78 Å, 6 Mg at 2.87–3.09 Å, 2 La at 3.45 Å
   Mg (0.500, 0.000, 0.305): 6 Mg at 3.17–3.23 Å, 2 Ni at 3.20 Å, 4 La at 4.05 Å
   Mg (0.000, 0.251, 0.428): 7 Mg at 2.87–3.23 Å, 2 Ni at 2.89 Å, 2 La at 3.16–3.94 Å
   Mg (0.000, 0.000, 0.139): 8 Mg at 3.01–3.17 Å, 2 La at 3.21 Å
   Ni (0.500, 0.500, 0.376): 8 Mg at 2.78–3.20 Å, 2 La at 3.15 Å
B) Amm2, 188.1 Å³ per formula unit, relative energy 0 meV/atom; a = 4.875 Å, b = 5.834 Å, c = 13.226 Å
   La (0.000, 0.500, 0.200): 2 Ni at 3.15 Å, 14 Mg at 3.25–3.96 Å, 2 La at 4.87 Å
   Mg (0.000, 0.249, 0.444): 1 Ni at 2.65 Å, 6 Mg at 2.91–3.04 Å, 2 La at 3.54–3.69 Å
   Mg (0.500, 0.757, 0.078): 6 Mg at 2.83–3.18 Å, 2 Ni at 2.85 Å, 2 La at 3.29 Å
   Mg (0.500, 0.000, 0.283): 4 Mg at 3.07–3.10 Å, 4 La at 3.96 Å
   Mg (0.500, 0.500, 0.363): 8 Mg at 3.04–3.18 Å, 2 La at 3.25 Å
   Ni (0.000, 0.000, 0.111): 6 Mg at 2.65–2.85 Å, 2 La at 3.15 Å

## NiLa2GO6 in Fm-3m (No. 225): G = Ti, Zr and Hf (±0.7 kcal/mol per atom)

- NiLa2TiO6: a 7.775 Å, G–O distance 1.91 Å, formation energy from the elements -731 kcal/mol
- NiLa2ZrO6: a 7.995 Å, G–O distance 2.02 Å, formation energy from the elements -722 kcal/mol
- NiLa2HfO6: a 7.981 Å, G–O distance 2.02 Å, formation energy from the elements -731 kcal/mol

## Crystal structures of MgNiLa4O8 (±2 kcal/mol)

A) Cmmm, 186.6 Å³ per formula unit, energy above the lowest 0.0 kcal/mol; a = 5.461 Å, b = 12.516 Å, c = 5.461 Å
   La (0.000, 0.136, 0.500): 9 O at 2.34–2.78 Å
   La (0.000, 0.364, 0.000): 9 O at 2.34–2.78 Å
   Mg (0.500, 0.000, 0.500): 6 O at 1.92–2.21 Å
   Ni (0.500, 0.500, 0.000): 6 O at 1.94–2.21 Å
   O (0.000, 0.323, 0.500): 1 Mg at 2.21 Å, 5 La at 2.34–2.78 Å
   O (0.752, 0.500, 0.749): 1 Mg at 1.92 Å, 1 Ni at 1.94 Å, 4 La at 2.57 Å
   O (0.500, 0.323, 0.000): 1 Ni at 2.21 Å, 5 La at 2.34–2.78 Å
B) P-1, 221.8 Å³ per formula unit, energy above the lowest 62.3 kcal/mol; a = 4.586 Å, b = 4.867 Å, c = 10.319 Å, α = 78.0 °, β = 79.9 °, γ = 86.3 °
   La (0.026, 0.156, 0.800): 7 O at 2.33–2.64 Å
   La (0.479, 0.306, 0.363): 6 O at 2.33–2.62 Å
   Mg (0.500, 0.500, 0.000): 4 O at 1.93–1.99 Å
   Ni (0.500, 0.000, 0.000): 4 O at 1.84–1.87 Å
   O (0.015, 0.296, 0.288): 4 La at 2.40–2.64 Å
   O (0.218, 0.802, 0.954): 1 Ni at 1.84 Å, 1 Mg at 1.93 Å, 2 La at 2.33–2.63 Å
   O (0.488, 0.296, 0.852): 1 Ni at 1.87 Å, 1 Mg at 1.99 Å, 3 La at 2.44–2.62 Å
   O (0.581, 0.788, 0.403): 4 La at 2.33–2.55 Å
C) C2, 211.6 Å³ per formula unit, energy above the lowest 63.6 kcal/mol; a = 17.164 Å, b = 5.415 Å, c = 4.598 Å, β = 97.9 °
   La (0.668, 0.529, 0.370): 7 O at 2.31–3.35 Å
   La (0.921, 0.509, 0.212): 9 O at 2.39–2.81 Å
   Mg (0.000, 0.006, 0.500): 6 O at 1.99–2.20 Å
   Ni (0.500, 0.503, 0.000): 6 O at 2.01–2.13 Å
   O (0.801, 0.441, 0.412): 4 La at 2.31–3.35 Å
   O (0.546, 0.770, 0.275): 1 Mg at 1.99 Å, 1 Ni at 2.01 Å, 4 La at 2.46–2.71 Å
   O (0.551, 0.247, 0.283): 1 Mg at 1.99 Å, 1 Ni at 2.02 Å, 4 La at 2.52–2.72 Å
   O (0.892, 0.999, 0.181): 1 Ni at 2.13 Å, 1 Mg at 2.20 Å, 4 La at 2.44–2.81 Å